## Crystal structures (calculated, machine-learned potential, ±0.05 eV/atom)

### DyMn2Si2
Space group I4/mmm (No. 139), 10 atoms in the conventional cell
Cell: a = 3.892 Å, c = 10.403 Å
Dy ×2 at 0.5000 0.5000 0.5000
Mn ×4 at 0.5000 0.0000 0.7500
Si ×4 at 0.0000 0.0000 0.6167
Volume 78.8 Å³ per formula unit, formation energy -0.655 eV/atom

### TiCu2Zn
Space group Fm-3m (No. 225), 16 atoms in the conventional cell
Cell: a = 5.971 Å
Ti ×4 at 0.0000 0.5000 0.0000
Zn ×4 at 0.5000 0.5000 0.0000
Cu ×8 at 0.7500 0.2500 0.2500
Volume 53.2 Å³ per formula unit, formation energy -0.161 eV/atom

### RbB2Se3O10
Space group P2_12_12_1 (No. 19), 64 atoms in the conventional cell
Cell: a = 4.616 Å, b = 11.726 Å, c = 16.026 Å
Rb ×4 at 0.4950 0.2865 0.3547
B ×4 at 0.9212 0.8402 0.3421
B ×4 at 0.9351 0.0347 0.4112
Se ×4 at 0.4330 0.0163 0.5059
Se ×4 at 0.9688 0.0273 0.2344
Se ×4 at 0.4188 0.7323 0.4034
O ×4 at 0.6394 0.0759 0.4259
O ×4 at 0.0891 0.7326 0.3535
O ×4 at 0.9620 0.9130 0.4107
O ×4 at 0.6142 0.8004 0.3269
O ×4 at 0.1198 0.0860 0.4759
O ×4 at 0.0267 0.0895 0.3298
O ×4 at 0.5958 0.0365 0.2317
O ×4 at 0.0109 0.8861 0.2603
O ×4 at 0.4887 0.5940 0.3930
O ×4 at 0.5105 0.0917 0.5885
Volume 216.9 Å³ per formula unit, formation energy -1.503 eV/atom

### Li2MnBO4
Space group Pnma (No. 62), 32 atoms in the conventional cell
Cell: a = 9.962 Å, b = 5.915 Å, c = 4.884 Å
Li ×8 at 0.8165 0.9941 0.2409
Mn ×4 at 0.9460 0.2500 0.8515
B ×4 at 0.5677 0.2500 0.1975
O ×8 at 0.6300 0.0461 0.3303
O ×4 at 0.5881 0.2500 0.9043
O ×4 at 0.9224 0.2500 0.2356
Volume 71.9 Å³ per formula unit, formation energy -2.307 eV/atom